Crystal structure (computed, ±5 kJ/mol per atom)

Mg2Si
Space group P-1 (No. 2), 12 atoms in the conventional cell
Cell: a = 5.381 Å, b = 6.241 Å, c = 7.624 Å, α = 89.46 °, β = 70.97 °, γ = 89.80 °
Mg ×2 at 0.2288 0.6300 0.5153
Mg ×2 at 0.7953 0.8736 0.9192
Mg ×2 at 0.7696 0.8761 0.4499
Mg ×2 at 0.8092 0.3758 0.8761
Si ×2 at 0.6343 0.1729 0.2136
Si ×2 at 0.3517 0.4269 0.7902
Volume 60.5 Å³ per formula unit, formation energy 0 kJ/mol